Crystal structures (calculated, ±0.05 eV/atom)

### Ca2Al2SiO7
Space group P2_1 (No. 4), 24 atoms in the conventional cell
Cell: a = 5.033 Å, b = 7.653 Å, c = 7.679 Å, β = 90.74 °
Ca ×2 at 0.4795 0.3475 0.4287; neighbours 8 O at 2.37–3.10 Å
Ca ×2 at 0.4969 0.6664 0.1015; neighbours 8 O at 2.43–2.79 Å
Al ×2 at 0.9975 0.5003 0.7562; neighbours 4 O at 1.73–1.77 Å
Al ×2 at 0.0373 0.1412 0.6063; neighbours 4 O at 1.71–1.77 Å
Si ×2 at 0.0528 0.8552 0.8928; neighbours 4 O at 1.59–1.64 Å
O ×2 at 0.8198 0.4829 0.2539; neighbours 1 Si at 1.63 Å, 1 Al at 1.77 Å, 2 Ca at 2.42 Å
O ×2 at 0.7991 0.4181 0.9258; neighbours 1 Si at 1.64 Å, 1 Al at 1.77 Å, 2 Ca at 2.44–2.79 Å
O ×2 at 0.8072 0.5920 0.5901; neighbours 2 Al at 1.73 Å, 2 Ca at 2.43–2.78 Å
O ×2 at 0.1972 0.3323 0.6792; neighbours 2 Al at 1.74–1.76 Å, 2 Ca at 2.41–2.60 Å
O ×2 at 0.1889 0.6656 0.8559; neighbours 1 Si at 1.63 Å, 1 Al at 1.76 Å, 2 Ca at 2.43–3.10 Å
O ×2 at 0.6981 0.1416 0.6120; neighbours 1 Al at 1.71 Å, 3 Ca at 2.37–2.44 Å
O ×2 at 0.7361 0.8569 0.8966; neighbours 1 Si at 1.59 Å, 3 Ca at 2.47–2.71 Å
Volume 147.9 Å³ per formula unit, formation energy -3.466 eV/atom

### TiAs
Space group P6_3/mmc (No. 194), 4 atoms in the conventional cell
Cell: a = 3.633 Å, c = 6.109 Å
Ti ×2 at 0.0000 0.0000 0.5000; neighbours 6 As at 2.59 Å, 8 Ti at 3.05–3.63 Å
As ×2 at 0.6667 0.3333 0.7500; neighbours 6 Ti at 2.59 Å
Volume 34.9 Å³ per formula unit, formation energy -1.011 eV/atom
Same arrangement of atoms: TmTe

### ErPtIn
Space group P-62m (No. 189), 9 atoms in the conventional cell
Cell: a = 7.548 Å, c = 3.764 Å
Er ×3 at 0.5963 0.0000 0.5000; neighbours 5 Pt at 2.97–3.05 Å, 6 In at 3.15–3.27 Å, 6 Er at 3.76–3.98 Å
In ×3 at 0.7376 0.7376 0.0000; neighbours 4 Pt at 2.73–2.82 Å, 6 Er at 3.15–3.27 Å, 2 In at 3.43 Å
Pt ×2 at 0.3333 0.6667 0.0000; neighbours 3 In at 2.82 Å, 6 Er at 2.97 Å
Pt ×1 at 0.0000 0.0000 0.5000; neighbours 6 In at 2.73 Å, 3 Er at 3.05 Å
Volume 61.9 Å³ per formula unit, formation energy -1.098 eV/atom
Same arrangement of atoms: TmAuIn, ErRhSn, YPdIn, TbNiIn

### Li3VHP2O8
Space group P-1 (No. 2), 30 atoms in the conventional cell
Cell: a = 4.996 Å, b = 5.021 Å, c = 12.251 Å, α = 89.71 °, β = 89.97 °, γ = 66.34 °
Li ×2 at 0.0173 0.0103 0.7571; neighbours 6 O at 2.05–2.35 Å
Li ×2 at 0.3804 0.2294 0.6236; neighbours 4 O at 1.92–2.32 Å
Li ×2 at 0.3905 0.2288 0.1172; neighbours 4 O at 1.90–2.39 Å
V ×1 at 0.0000 0.0000 0.0000; neighbours 6 O at 2.11–2.16 Å
V ×1 at 0.0000 0.0000 0.5000; neighbours 6 O at 2.11–2.15 Å
P ×2 at 0.3596 0.3605 0.8745; neighbours 4 O at 1.52–1.55 Å
P ×2 at 0.3646 0.3627 0.3792; neighbours 4 O at 1.51–1.59 Å
H ×2 at 0.9663 0.5314 0.7463; neighbours 1 O at 1.04 Å
O ×2 at 0.2483 0.2484 0.9726; neighbours 1 P at 1.52 Å, 1 Li at 1.90 Å, 1 V at 2.11 Å
O ×2 at 0.2462 0.2507 0.4744; neighbours 1 P at 1.51 Å, 1 Li at 1.93 Å, 1 V at 2.11 Å
O ×2 at 0.2307 0.2867 0.7696; neighbours 1 P at 1.55 Å, 2 Li at 1.92–2.07 Å
O ×2 at 0.2307 0.2940 0.2705; neighbours 1 H at 1.04 Å, 1 P at 1.59 Å, 2 Li at 2.02–2.35 Å
O ×2 at 0.6946 0.2069 0.8700; neighbours 1 P at 1.54 Å, 2 Li at 2.05–2.39 Å, 1 V at 2.16 Å
O ×2 at 0.6944 0.1971 0.3698; neighbours 1 P at 1.52 Å, 2 Li at 2.09–2.32 Å, 1 V at 2.15 Å
O ×2 at 0.7297 0.3078 0.6172; neighbours 1 P at 1.53 Å, 2 Li at 1.94–2.34 Å, 1 V at 2.15 Å
O ×2 at 0.7389 0.3061 0.1209; neighbours 1 P at 1.54 Å, 2 Li at 1.93–2.16 Å, 1 V at 2.16 Å
Volume 140.7 Å³ per formula unit, formation energy -2.445 eV/atom

### Rb4C2O9
Space group Cc (No. 9), 60 atoms in the conventional cell
Cell: a = 11.780 Å, b = 15.623 Å, c = 7.670 Å, β = 130.36 °
Rb ×4 at 0.4936 0.7502 0.2700; neighbours 10 O at 2.84–3.72 Å
Rb ×4 at 0.9969 0.7780 0.2866; neighbours 8 O at 2.71–3.62 Å
Rb ×4 at 0.3426 0.9632 0.4286; neighbours 10 O at 2.83–3.70 Å
Rb ×4 at 0.1526 0.5842 0.6004; neighbours 8 O at 2.75–3.02 Å
C ×4 at 0.2173 0.6286 0.2100; neighbours 3 O at 1.25–1.37 Å
C ×4 at 0.2664 0.8306 0.7967; neighbours 3 O at 1.27–1.31 Å
O ×4 at 0.3512 0.6432 0.3779; neighbours 1 C at 1.25 Å, 2 Rb at 2.71–2.84 Å
O ×4 at 0.2477 0.7480 0.7642; neighbours 1 C at 1.31 Å, 5 Rb at 2.75–3.02 Å
O ×4 at 0.2214 0.8696 0.8879; neighbours 1 C at 1.27 Å, 4 Rb at 2.89–3.70 Å
O ×4 at 0.1999 0.5867 0.0369; neighbours 1 C at 1.37 Å, 1 O at 1.47 Å, 4 Rb at 2.83–3.70 Å
O ×4 at 0.0503 0.9943 0.9025; neighbours 1 O at 1.21 Å, 3 Rb at 3.22–3.62 Å
O ×4 at 0.4788 0.5387 0.9292; neighbours 1 O at 1.21 Å, 3 Rb at 3.01–3.63 Å
O ×4 at 0.5442 0.9325 0.3365; neighbours 1 O at 1.47 Å, 5 Rb at 2.82–2.92 Å
O ×4 at 0.1052 0.6479 0.1871; neighbours 1 C at 1.25 Å, 4 Rb at 2.76–3.01 Å
O ×4 at 0.3321 0.8708 0.7358; neighbours 1 C at 1.30 Å, 6 Rb at 2.83–3.72 Å
Volume 268.9 Å³ per formula unit, formation energy -1.477 eV/atom

### KBiZr4O12
Space group Amm2 (No. 38), 36 atoms in the conventional cell
Cell: a = 8.501 Å, b = 8.125 Å, c = 7.644 Å
K ×2 at 0.5000 0.5000 0.5483; neighbours 10 O at 2.49–3.07 Å
Zr ×8 at 0.2419 0.7393 0.2469; neighbours 6 O at 1.98–2.20 Å
Bi ×2 at 0.0000 0.5000 0.9418; neighbours 6 O at 2.08–2.16 Å
O ×8 at 0.2904 0.7918 0.9977; neighbours 2 Zr at 1.98–2.00 Å, 1 K at 2.49 Å
O ×4 at 0.2102 0.5000 0.7871; neighbours 1 Bi at 2.14 Å, 2 Zr at 2.16 Å, 1 K at 3.07 Å
O ×4 at 0.1608 0.5000 0.1602; neighbours 1 Bi at 2.16 Å, 2 Zr at 2.17 Å
O ×4 at 0.0000 0.2671 0.8299; neighbours 1 Bi at 2.08 Å, 2 Zr at 2.16 Å
O ×4 at 0.5000 0.7177 0.2459; neighbours 2 Zr at 2.20 Å, 2 K at 2.75–2.91 Å
Volume 264.0 Å³ per formula unit, formation energy -2.507 eV/atom

* * *

Crystal structure (±1.5 kcal/mol per atom)

Th2In
Space group I4/mcm (No. 140), 12 atoms in the conventional cell
Cell: a = 7.752 Å, c = 6.031 Å
Th ×8 at 0.1537 0.6537 0.5000; neighbours 4 In at 3.30 Å, 11 Th at 3.37–4.15 Å
In ×4 at 0.5000 0.5000 0.7500; neighbours 2 In at 3.02 Å, 8 Th at 3.30 Å
Volume 90.6 Å³ per formula unit, formation energy -23 kcal/mol
Same arrangement of atoms: Th2Au, Th2Zn, Na2Au, Th2Tl